Crystal structures (calculated, ±1.5 kcal/mol per atom)

### U3Pt5Si
Space group Imma (No. 74), 36 atoms in the conventional cell
Cell: a = 7.170 Å, b = 12.872 Å, c = 7.326 Å
U ×8 at 0.0000 0.9514 0.2161
U ×4 at 0.0000 0.7500 0.8720
Si ×4 at 0.0000 0.7500 0.4711
Pt ×16 at 0.2964 0.8962 0.9381
Pt ×4 at 0.7500 0.7500 0.2500
Volume 169.0 Å³ per formula unit, formation energy -176 kcal/mol

### K2MgCo2O4
Space group P1 (No. 1), 9 atoms in the conventional cell
Cell: a = 5.524 Å, b = 5.845 Å, c = 6.075 Å, α = 77.67 °, β = 71.26 °, γ = 64.97 °
K ×1 at 0.2985 0.2966 0.0135
K ×1 at 0.5550 0.6099 0.3929
Mg ×1 at 0.9762 0.0516 0.6948
Co ×1 at 0.6430 0.6976 0.8499
Co ×1 at 0.0145 0.9037 0.1330
O ×1 at 0.7485 0.3966 0.7534
O ×1 at 0.2859 0.9311 0.8374
O ×1 at 0.8006 0.8502 0.9799
O ×1 at 0.0588 0.9769 0.3809
Volume 167.6 Å³ per formula unit, formation energy -326 kcal/mol

---

Crystal structures (±1.2 kcal/mol per atom)

RbBaTaS4
Space group Pnma (No. 62), 28 atoms in the conventional cell
Cell: a = 9.312 Å, b = 6.983 Å, c = 12.394 Å
Rb ×4 at 0.8638 0.2500 0.0896; neighbours 11 S at 3.27–4.25 Å
Ba ×4 at 0.5208 0.2500 0.8255; neighbours 9 S at 3.22–3.67 Å
Ta ×4 at 0.7691 0.2500 0.4209; neighbours 4 S at 2.25–2.27 Å
S ×4 at 0.6923 0.2500 0.5945; neighbours 1 Ta at 2.27 Å, 2 Ba at 3.22–3.28 Å, 3 Rb at 3.53–3.82 Å
S ×4 at 0.5127 0.2500 0.0866; neighbours 1 Ta at 2.27 Å, 3 Ba at 3.24–3.67 Å, 2 Rb at 3.27–4.25 Å
S ×8 at 0.6820 0.9895 0.3366; neighbours 1 Ta at 2.25 Å, 2 Ba at 3.22 Å, 3 Rb at 3.58–3.94 Å
Volume 201.5 Å³ per formula unit, formation energy −272 kcal/mol

ErNi3Ga2
Space group P-62m (No. 189), 18 atoms in the conventional cell
Cell: a = 8.691 Å, c = 4.035 Å
Er ×2 at 0.6667 0.3333 0.5000; neighbours 9 Ni at 2.99–3.08 Å, 9 Ga at 3.20–3.22 Å, 2 Er at 4.04 Å
Er ×1 at 0.0000 0.0000 0.0000; neighbours 12 Ni at 2.82–3.25 Å, 6 Ga at 3.11 Å, 2 Er at 4.04 Å
Ga ×3 at 0.4801 0.4801 0.0000; neighbours 6 Ni at 2.34–2.59 Å, 2 Ga at 2.95 Å, 4 Er at 3.22 Å
Ga ×3 at 0.7277 0.7277 0.5000; neighbours 6 Ni at 2.41–2.46 Å, 2 Ga at 2.95 Å, 4 Er at 3.11–3.20 Å
Ni ×6 at 0.8262 0.2004 0.0000; neighbours 4 Ga at 2.34–2.41 Å, 4 Ni at 2.52–3.02 Å, 3 Er at 2.82–2.99 Å
Ni ×3 at 0.2935 0.2935 0.5000; neighbours 4 Ga at 2.46–2.59 Å, 4 Ni at 2.52 Å, 4 Er at 3.08–3.25 Å
Volume 88.0 Å³ per formula unit, formation energy −84 kcal/mol

HgH16N4Br6
Space group P2_1/c (No. 14), 54 atoms in the conventional cell
Cell: a = 8.723 Å, b = 9.065 Å, c = 12.558 Å, β = 133.81 °
Hg ×2 at 0.5000 0.0000 0.5000; neighbours 6 Br at 2.48–3.22 Å
H ×4 at 0.0324 0.5548 0.3520; neighbours 1 N at 1.03 Å
H ×4 at 0.0736 0.8420 0.7627; neighbours 1 N at 1.02 Å
H ×4 at 0.0474 0.7612 0.8673; neighbours 1 N at 1.02 Å
H ×4 at 0.3205 0.4467 0.6424; neighbours 1 N at 1.03 Å
H ×4 at 0.6261 0.6491 0.4454; neighbours 1 N at 1.03 Å
H ×4 at 0.3489 0.2366 0.1598; neighbours 1 N at 1.02 Å
H ×4 at 0.4418 0.6308 0.2616; neighbours 1 N at 1.02 Å
H ×4 at 0.2680 0.8566 0.9463; neighbours 1 N at 1.03 Å
Br ×4 at 0.3620 0.1724 0.8621; neighbours 1 Hg at 3.22 Å
Br ×4 at 0.7842 0.5027 0.0005; neighbours 1 Hg at 2.48 Å
Br ×4 at 0.1712 0.6380 0.6724; neighbours 1 Hg at 3.22 Å
N ×4 at 0.3994 0.3580 0.6477; neighbours 4 H at 1.02 Å
N ×4 at 0.8942 0.3524 0.6424; neighbours 4 H at 1.02 Å
Volume 358.3 Å³ per formula unit, formation energy −350 kcal/mol